## Relaxed crystal structures (computed, from a machine-learned potential, ±0.03 eV/atom)

MoWSeS3
Space group P3m1 (No. 156), 12 atoms in the conventional cell
Cell: a = 3.178 Å, c = 33.406 Å
Mo ×1 at 0.0000 0.0000 0.0962; neighbours 6 Se at 2.50 Å
Mo ×1 at 0.3333 0.6667 0.2854; neighbours 6 S at 2.40 Å
W ×1 at 0.0000 0.0000 0.4687; neighbours 6 S at 2.41 Å
W ×1 at 0.3333 0.6667 0.6527; neighbours 6 S at 2.41 Å
Se ×1 at 0.3333 0.6667 0.0454; neighbours 3 Mo at 2.50 Å
Se ×1 at 0.3333 0.6667 0.1471; neighbours 3 Mo at 2.50 Å
S ×1 at 0.0000 0.0000 0.3319; neighbours 3 Mo at 2.40 Å
S ×1 at 0.0000 0.0000 0.6993; neighbours 3 W at 2.41 Å
S ×1 at 0.3333 0.6667 0.4220; neighbours 3 W at 2.41 Å
S ×1 at 0.3333 0.6667 0.5154; neighbours 3 W at 2.41 Å
S ×1 at 0.0000 0.0000 0.2389; neighbours 3 Mo at 2.40 Å
S ×1 at 0.0000 0.0000 0.6059; neighbours 3 W at 2.41 Å
Volume 146.1 Å³ per formula unit, formation energy -0.851 eV/atom

K4MgV2O7
Space group P1 (No. 1), 14 atoms in the conventional cell
Cell: a = 5.954 Å, b = 6.605 Å, c = 7.026 Å, α = 105.88 °, β = 90.91 °, γ = 113.25 °
K ×1 at 0.3640 0.6481 0.2365; neighbours 7 O at 2.65–3.35 Å
K ×1 at 0.5799 0.2906 0.7849; neighbours 6 O at 2.57–3.26 Å
K ×1 at 0.0399 0.1261 0.5361; neighbours 5 O at 2.50–2.88 Å
K ×1 at 0.9584 0.8578 0.9973; neighbours 7 O at 2.53–3.36 Å
Mg ×1 at 0.8842 0.6096 0.4882; neighbours 4 O at 1.94–2.00 Å
V ×1 at 0.4201 0.7462 0.7606; neighbours 4 O at 1.70–1.89 Å
V ×1 at 0.5673 0.2332 0.2137; neighbours 4 O at 1.69–1.87 Å
O ×1 at 0.2484 0.5112 0.8320; neighbours 1 V at 1.70 Å, 4 K at 2.62–3.36 Å
O ×1 at 0.2199 0.8172 0.6123; neighbours 1 V at 1.84 Å, 1 Mg at 1.94 Å, 4 K at 2.81–3.14 Å
O ×1 at 0.7607 0.5297 0.1999; neighbours 1 V at 1.87 Å, 1 Mg at 2.00 Å, 4 K at 2.76–3.35 Å
O ×1 at 0.2817 0.2248 0.2386; neighbours 1 V at 1.69 Å, 3 K at 2.53–2.65 Å
O ×1 at 0.6810 0.7459 0.6428; neighbours 1 V at 1.77 Å, 1 Mg at 1.95 Å, 4 K at 2.72–3.26 Å
O ×1 at 0.5578 0.9893 0.0030; neighbours 2 V at 1.85–1.89 Å, 4 K at 2.79–3.32 Å
O ×1 at 0.7388 0.2744 0.4453; neighbours 1 V at 1.80 Å, 1 Mg at 1.96 Å, 2 K at 2.50–2.57 Å
Volume 241.8 Å³ per formula unit, formation energy -2.265 eV/atom